## Crystal structure (calculated, machine-learned potential, ±0.05 eV/atom)

### YRh2Si2
Space group I4/mmm (No. 139), 10 atoms in the conventional cell
Cell: a = 4.020 Å, c = 9.898 Å
Y ×2 at 0.5000 0.5000 0.5000; neighbours 10 Si at 3.09–3.74 Å, 8 Rh at 3.19 Å, 4 Y at 4.02 Å
Si ×4 at 0.5000 0.5000 0.1222; neighbours 4 Rh at 2.38 Å, 1 Si at 2.42 Å, 5 Y at 3.09–3.74 Å
Rh ×4 at 0.5000 0.0000 0.2500; neighbours 4 Si at 2.38 Å, 4 Rh at 2.84 Å, 4 Y at 3.19 Å
Volume 80.0 Å³ per formula unit, formation energy −1.145 eV/atom